Relaxed crystal structures (computed, machine-learned potential, ±1.2 kcal/mol per atom)

### MgPt5
Space group Amm2 (No. 38), 12 atoms in the conventional cell
Cell: a = 4.571 Å, b = 2.775 Å, c = 14.195 Å
Mg ×2 at 0.0000 0.5000 0.7176; neighbours 10 Pt at 2.69–2.86 Å, 2 Mg at 2.77 Å
Pt ×2 at 0.5000 0.5000 0.5058; neighbours 12 Pt at 2.73–2.90 Å
Pt ×2 at 0.5000 0.0000 0.6716; neighbours 8 Pt at 2.73–2.83 Å, 4 Mg at 2.75 Å
Pt ×2 at 0.5000 0.5000 0.8387; neighbours 10 Pt at 2.74–2.77 Å, 2 Mg at 2.86 Å
Pt ×2 at 0.0000 0.0000 0.5536; neighbours 2 Mg at 2.71 Å, 10 Pt at 2.76–2.83 Å
Pt ×2 at 0.0000 0.0000 0.8798; neighbours 2 Mg at 2.69 Å, 10 Pt at 2.74–2.90 Å
Volume 90.0 Å³ per formula unit, formation energy -38 kcal/mol

---

### MgScPt2
Space group Fm-3m (No. 225), 16 atoms in the conventional cell
Cell: a = 6.397 Å
Mg ×4 at 0.0000 0.5000 0.0000; neighbours 8 Pt at 2.77 Å, 6 Sc at 3.20 Å
Sc ×4 at 0.0000 0.5000 0.5000; neighbours 8 Pt at 2.77 Å, 6 Mg at 3.20 Å
Pt ×8 at 0.7500 0.7500 0.2500; neighbours 4 Sc at 2.77 Å, 4 Mg at 2.77 Å, 6 Pt at 3.20 Å
Volume 65.4 Å³ per formula unit, formation energy -94 kcal/mol
Same arrangement of atoms: Y2IrAg, Ti2TcIr, LiScPd2, OsRhAl2

---

### MgSm4Pt
Space group F-43m (No. 216), 96 atoms in the conventional cell
Cell: a = 13.950 Å
Sm ×16 at 0.3486 0.8486 0.8486; neighbours 3 Pt at 2.88 Å, 3 Mg at 3.52 Å, 9 Sm at 3.58–3.89 Å
Sm ×24 at 0.1897 0.0000 0.0000; neighbours 2 Pt at 2.88 Å, 2 Mg at 3.58 Å, 10 Sm at 3.70–3.74 Å
Sm ×24 at 0.0641 0.2500 0.7500; neighbours 2 Mg at 3.38 Å, 2 Pt at 3.58 Å, 10 Sm at 3.58–3.70 Å
Mg ×16 at 0.5792 0.0792 0.0792; neighbours 3 Mg at 3.12 Å, 9 Sm at 3.38–3.58 Å
Pt ×16 at 0.6423 0.6423 0.1423; neighbours 9 Sm at 2.88–3.58 Å
Volume 169.7 Å³ per formula unit, formation energy -65 kcal/mol
Same arrangement of atoms: MgPr4Ni, MgY4Ni, MgTm4Co, MgTb4Rh

---

### MgSmPt
Space group P-62m (No. 189), 9 atoms in the conventional cell
Cell: a = 7.391 Å, c = 4.091 Å
Sm ×3 at 0.5876 0.5876 0.5000; neighbours 5 Pt at 3.03–3.05 Å, 6 Mg at 3.27–3.35 Å, 6 Sm at 3.86–4.09 Å
Mg ×3 at 0.0000 0.7574 0.0000; neighbours 4 Pt at 2.72–2.86 Å, 2 Mg at 3.11 Å, 6 Sm at 3.27–3.35 Å
Pt ×1 at 0.0000 0.0000 0.5000; neighbours 6 Mg at 2.72 Å, 3 Sm at 3.05 Å
Pt ×2 at 0.3333 0.6667 0.0000; neighbours 3 Mg at 2.86 Å, 6 Sm at 3.03 Å
Volume 64.5 Å³ per formula unit, formation energy -62 kcal/mol
Same arrangement of atoms: TbAuIn, MgCeAu, MgSmAg, PrAuCd

---

### MgPt2Sn
Space group I-4m2 (No. 119), 8 atoms in the conventional cell
Cell: a = 3.898 Å, c = 8.594 Å
Mg ×2 at 0.5000 0.5000 0.0000; neighbours 8 Pt at 2.76–2.90 Å, 4 Sn at 2.90 Å
Sn ×2 at 0.0000 0.5000 0.2500; neighbours 8 Pt at 2.76–2.90 Å, 4 Mg at 2.90 Å
Pt ×2 at 0.5000 0.0000 0.2500; neighbours 4 Sn at 2.76 Å, 4 Pt at 2.90 Å, 4 Mg at 2.90 Å
Pt ×2 at 0.0000 0.0000 0.0000; neighbours 4 Mg at 2.76 Å, 4 Sn at 2.90 Å, 4 Pt at 2.90 Å
Volume 65.3 Å³ per formula unit, formation energy -55 kcal/mol
Same arrangement of atoms: LiMgPt2, Ag2CdIn, CrIr2Ga

---

### MgTiPt2
Space group I4/mmm (No. 139), 8 atoms in the conventional cell
Cell: a = 4.614 Å, c = 5.766 Å
Mg ×2 at 0.5000 0.5000 0.5000; neighbours 8 Pt at 2.72 Å, 6 Ti at 2.88–3.26 Å
Ti ×2 at 0.0000 0.0000 0.5000; neighbours 8 Pt at 2.72 Å, 6 Mg at 2.88–3.26 Å
Pt ×4 at 0.0000 0.5000 0.2500; neighbours 4 Ti at 2.72 Å, 4 Mg at 2.72 Å, 6 Pt at 2.88–3.26 Å
Volume 61.4 Å³ per formula unit, formation energy -76 kcal/mol